Crystal structures (computed, ±1.2 kcal/mol per atom)

### TaF5
Space group P-1 (No. 2), 24 atoms in the conventional cell
Cell: a = 5.077 Å, b = 7.627 Å, c = 9.319 Å, α = 89.92 °, β = 89.85 °, γ = 75.68 °
Ta ×2; neighbours 6 F at 1.85–2.04 Å
Ta ×2; neighbours 6 F at 1.85–2.04 Å
F ×2; neighbours 1 Ta at 1.85 Å
F ×2; neighbours 1 Ta at 1.85 Å
F ×2; neighbours 1 Ta at 1.85 Å
F ×2; neighbours 1 Ta at 1.85 Å
F ×2; neighbours 1 Ta at 1.86 Å
F ×2; neighbours 1 Ta at 1.86 Å
F ×2; neighbours 1 Ta at 1.85 Å
F ×2; neighbours 1 Ta at 1.85 Å
F ×2; neighbours 2 Ta at 2.02–2.04 Å
F ×2; neighbours 2 Ta at 2.02–2.04 Å
Volume 87.4 Å³ per formula unit, formation energy -449 kcal/mol

### Na4Ga2S5
Space group P2_1/c (No. 14), 44 atoms in the conventional cell
Cell: a = 7.933 Å, b = 6.075 Å, c = 19.768 Å, β = 91.28 °
Na ×4; neighbours 6 S at 2.77–3.06 Å
Na ×4; neighbours 6 S at 2.73–3.19 Å
Na ×4; neighbours 6 S at 2.74–3.47 Å
Na ×4; neighbours 6 S at 2.71–3.36 Å
Ga ×4; neighbours 4 S at 2.25–2.32 Å
Ga ×4; neighbours 4 S at 2.21–2.34 Å
S ×4; neighbours 2 Ga at 2.29–2.32 Å, 5 Na at 2.90–3.47 Å
S ×4; neighbours 1 Ga at 2.21 Å, 5 Na at 2.71–3.11 Å
S ×4; neighbours 2 Ga at 2.26–2.34 Å, 4 Na at 2.81–3.06 Å
S ×4; neighbours 2 Ga at 2.25–2.32 Å, 4 Na at 2.77–3.16 Å
S ×4; neighbours 1 Ga at 2.24 Å, 6 Na at 2.87–3.22 Å
Volume 238.1 Å³ per formula unit, formation energy -312 kcal/mol

### SrCaSn
Space group F-43m (No. 216), 12 atoms in the conventional cell
Cell: a = 7.633 Å
Sr ×4; neighbours 4 Sn at 3.31 Å, 4 Ca at 3.31 Å
Ca ×4; neighbours 4 Sr at 3.31 Å, 6 Sn at 3.82 Å
Sn ×4; neighbours 4 Sr at 3.31 Å, 6 Ca at 3.82 Å
Volume 111.2 Å³ per formula unit, formation energy -4 kcal/mol

### Mo3WTe6Se2
Space group P3m1 (No. 156), 12 atoms in the conventional cell
Cell: a = 3.446 Å, c = 37.289 Å
Te ×1; neighbours 3 Mo at 2.70 Å
Te ×1; neighbours 3 Mo at 2.70 Å
Te ×1; neighbours 3 Mo at 2.70 Å
Te ×1; neighbours 3 Mo at 2.70 Å
Te ×1; neighbours 3 Mo at 2.70 Å
Te ×1; neighbours 3 Mo at 2.70 Å
Mo ×1; neighbours 6 Te at 2.70 Å, 6 Mo at 3.45 Å
Mo ×1; neighbours 6 Te at 2.70 Å, 6 Mo at 3.45 Å
Mo ×1; neighbours 6 Te at 2.70 Å, 6 Mo at 3.45 Å
W ×1; neighbours 6 Se at 2.56 Å
Se ×1; neighbours 3 W at 2.56 Å
Se ×1; neighbours 3 W at 2.56 Å
Volume 383.5 Å³ per formula unit, formation energy -102 kcal/mol

### CaH16I2O8
Space group P-1 (No. 2), 54 atoms in the conventional cell
Cell: a = 7.395 Å, b = 8.554 Å, c = 10.678 Å, α = 85.78 °, β = 84.26 °, γ = 72.77 °
Ca ×2; neighbours 8 O at 2.37–2.58 Å
H ×2; neighbours 1 O at 0.97 Å
H ×2; neighbours 1 O at 0.96 Å
H ×2; neighbours 1 O at 0.98 Å
H ×2; neighbours 1 O at 0.97 Å
H ×2; neighbours 1 O at 0.97 Å
H ×2; neighbours 1 O at 0.96 Å
H ×2; neighbours 1 O at 0.97 Å
H ×2; neighbours 1 O at 0.97 Å
H ×2; neighbours 1 O at 0.97 Å
H ×2; neighbours 1 O at 0.97 Å
H ×2; neighbours 1 O at 0.97 Å
H ×2; neighbours 1 O at 0.96 Å
H ×2; neighbours 1 O at 0.97 Å
H ×2; neighbours 1 O at 0.97 Å
H ×2; neighbours 1 O at 0.97 Å
H ×2; neighbours 1 O at 0.98 Å
I ×2
I ×2
O ×2; neighbours 2 H at 0.97 Å, 1 Ca at 2.40 Å
O ×2; neighbours 2 H at 0.96 Å, 1 Ca at 2.39 Å
O ×2; neighbours 2 H at 0.97 Å, 2 Ca at 2.57 Å
O ×2; neighbours 2 H at 0.96 Å, 1 Ca at 2.37 Å
O ×2; neighbours 2 H at 0.97–0.98 Å, 1 Ca at 2.48 Å
O ×2; neighbours 2 H at 0.97 Å
O ×2; neighbours 2 H at 0.96 Å, 1 Ca at 2.41 Å
O ×2; neighbours 2 H at 0.97 Å, 1 Ca at 2.42 Å
Volume 320.6 Å³ per formula unit, formation energy -763 kcal/mol

### DyRe2Fe10
Space group Immm (No. 71), 26 atoms in the conventional cell
Cell: a = 4.720 Å, b = 8.429 Å, c = 8.633 Å
Dy ×2; neighbours 18 Fe at 2.97–3.24 Å, 2 Re at 3.10 Å, 2 Dy at 4.72 Å
Fe ×4; neighbours 8 Fe at 2.48–2.69 Å, 2 Re at 2.70 Å, 2 Dy at 2.97 Å
Fe ×4; neighbours 8 Fe at 2.42–2.69 Å, 2 Re at 2.61 Å, 2 Dy at 3.09 Å
Fe ×8; neighbours 8 Fe at 2.36–2.62 Å, 2 Re at 2.59 Å, 2 Dy at 3.24 Å
Fe ×4; neighbours 9 Fe at 2.40–2.65 Å, 4 Re at 2.91 Å, 1 Dy at 3.02 Å
Re ×4; neighbours 1 Re at 2.42 Å, 12 Fe at 2.59–2.91 Å, 1 Dy at 3.10 Å
Volume 171.7 Å³ per formula unit, formation energy 5 kcal/mol

### SnAs2O9
Space group P2_1/c (No. 14), 48 atoms in the conventional cell
Cell: a = 8.385 Å, b = 5.340 Å, c = 15.123 Å, β = 105.08 °
Sn ×4; neighbours 6 O at 1.99–2.06 Å
As ×4; neighbours 4 O at 1.65–1.78 Å
As ×4; neighbours 4 O at 1.65–1.77 Å
O ×4; neighbours 1 As at 1.65 Å, 1 Sn at 2.04 Å
O ×4; neighbours 1 O at 1.49 Å, 1 As at 1.77 Å
O ×4; neighbours 1 As at 1.67 Å, 1 Sn at 2.06 Å
O ×4; neighbours 1 As at 1.66 Å, 1 Sn at 2.02 Å
O ×4; neighbours 1 O at 1.41 Å, 1 As at 1.78 Å
O ×4; neighbours 2 O at 1.41–1.49 Å
O ×4; neighbours 1 As at 1.66 Å, 1 Sn at 2.01 Å
O ×4; neighbours 1 As at 1.65 Å, 1 Sn at 1.99 Å
O ×4; neighbours 1 As at 1.66 Å, 1 Sn at 2.04 Å
Volume 163.5 Å³ per formula unit, formation energy -317 kcal/mol

### MgSb2
Space group C2/m (No. 12), 12 atoms in the conventional cell
Cell: a = 12.791 Å, b = 3.195 Å, c = 8.405 Å, β = 110.18 °
Mg ×4; neighbours 5 Sb at 2.89–2.99 Å, 2 Mg at 3.20 Å
Sb ×4; neighbours 3 Sb at 2.86–3.20 Å, 3 Mg at 2.89–2.99 Å
Sb ×4; neighbours 3 Sb at 2.86–3.20 Å, 2 Mg at 2.95 Å
Volume 80.6 Å³ per formula unit, formation energy -7 kcal/mol